Bond lengths by coordination number (calculated, machine-learned potential)

- W(IV)–O: neighbours 4, average length, median 1.91 Å, average length, middle 80% 1.87–1.94 Å, crystals 5, example Rb2W2O5
- W(IV)–O: neighbours 6, average length, median 2.02 Å, average length, middle 80% 1.98–2.06 Å, crystals 61, example LiW2P3O12

* * *

Lowest-energy products of mixtures of solids, 0 K

WO2 + Os: no products of lower energy found
Sr3N2 + 2 In = SrIn2 + 2 SrN   −21 ± 14 kcal/mol
8 ZnCl2 + 7 Ti = 8 Zn + Ti7Cl16   −163 ± 14 kcal/mol
NbCl5 + PbCl2: no products of lower energy found
PI3 + NaI: no products of lower energy found
RuBr3 + 3 Ag = Ru + 3 AgBr   −34 ± 3 kcal/mol
9 HfTe2 + 12 Pr = 5 Hf + 2 Hf2Te + 4 Pr3Te4   −591 ± 30 kcal/mol
ZnF2 + XeF2: no products of lower energy found
2 GeF2 + Th = 2 Ge + ThF4   −206 ± 3 kcal/mol
Hf3N4 + NdN: no products of lower energy found

* * *

WO3 + Ru: no products of lower energy found
Np2S5 + SiS2: no products of lower energy found
PbCl2 + Mn -> Pb + MnCl2   -1.41 ± 0.08 eV
SrSe + Mo: no products of lower energy found
H2S + La2S3: no products of lower energy found
LiCl + Cs -> Li + CsCl   -0.35 ± 0.06 eV
PbBr2 + ThBr4: no products of lower energy found
ScF3 + Zn: no products of lower energy found